Relaxed crystal structures (calculated, from a machine-learned potential, ±0.7 kcal/mol per atom)

Na6Y4Si3S3O24
Space group P1 (No. 1), 120 atoms in the conventional cell
Cell: a = 9.122 Å, b = 9.166 Å, c = 22.148 Å, α = 88.92 °, β = 89.11 °, γ = 60.51 °
Na: neighbours 4 to 8 O at 2.21–3.04 Å
Y: neighbours 6 to 8 O at 2.13–3.20 Å
Si: neighbours 4 O at 1.61–1.68 Å
S: neighbours 4 O at 1.44–1.50 Å
O: neighbours 0 to 1 Si at 1.61–1.68 Å, 1 to 2 Y at 2.13–3.20 Å, 0 to 3 Na at 2.21–3.04 Å, 0 to 1 S at 1.44–1.50 Å
Volume 537.2 Å³ per formula unit, formation energy −2545 kcal/mol

---

Na6Y8Si3S9O48
Space group P1 (No. 1), 222 atoms in the conventional cell
Cell: a = 8.973 Å, b = 15.687 Å, c = 22.835 Å, α = 90.25 °, β = 90.26 °, γ = 91.09 °
Na: neighbours 4 to 8 O at 2.18–3.04 Å
Y: neighbours 6 to 8 O at 2.01–3.14 Å
Si: neighbours 4 O at 1.59–1.67 Å
S: neighbours 4 O at 1.44–1.50 Å
O: neighbours 0 to 1 Si at 1.59–1.67 Å, 0 to 2 Na at 2.18–3.04 Å, 1 to 2 Y at 2.01–3.14 Å, 0 to 1 S at 1.44–1.50 Å
Volume 1071.2 Å³ per formula unit, formation energy −4467 kcal/mol

---

Na7ZnY3Si3S3O24
Space group P1 (No. 1), 123 atoms in the conventional cell
Cell: a = 9.036 Å, b = 9.158 Å, c = 22.231 Å, α = 90.22 °, β = 90.24 °, γ = 118.80 °
Na: neighbours 6 to 8 O at 2.21–3.04 Å
Y: neighbours 6 to 7 O at 2.07–2.59 Å
Zn: neighbours 4 to 5 O at 1.90–2.24 Å
Si: neighbours 4 O at 1.62–1.67 Å
S: neighbours 4 O at 1.44–1.51 Å
O: neighbours 0 to 1 S at 1.44–1.51 Å, 0 to 1 Zn at 1.90–2.24 Å, 0 to 4 Na at 2.21–3.04 Å, 0 to 1 Si at 1.62–1.67 Å, 0 to 2 Y at 2.07–2.59 Å
Volume 537.4 Å³ per formula unit, formation energy −2463 kcal/mol

---

Na6Zn4Y4SiS11O48
Space group P1 (No. 1), 222 atoms in the conventional cell
Cell: a = 8.694 Å, b = 15.028 Å, c = 22.355 Å, α = 90.15 °, β = 91.88 °, γ = 90.87 °
Na: neighbours 5 to 9 O at 2.20–3.04 Å
Y: neighbours 6 to 8 O at 2.04–3.18 Å
Zn: neighbours 4 to 6 O at 1.87–2.28 Å
Si: neighbours 4 O at 1.59–1.65 Å
S: neighbours 4 O at 1.43–1.53 Å
O: neighbours 0 to 1 S at 1.43–1.53 Å, 0 to 2 Y at 2.04–3.18 Å, 0 to 3 Na at 2.20–3.04 Å, 0 to 1 Zn at 1.87–2.28 Å, 0 to 1 Si at 1.59–1.65 Å
Volume 972.9 Å³ per formula unit, formation energy −3733 kcal/mol